## Relaxed crystal structures (calculated, ±0.05 eV/atom)

H4N2O3
Space group P1 (No. 1), 36 atoms in the conventional cell
Cell: a = 5.883 Å, b = 7.767 Å, c = 8.433 Å, α = 77.53 °, β = 74.39 °, γ = 82.94 °
H ×1 at 0.0375 0.8019 0.2920; neighbours 1 O at 0.97 Å
H ×1 at 0.4492 0.9804 0.8429; neighbours 1 O at 0.96 Å
H ×1 at 0.8125 0.5126 0.7163; neighbours 1 O at 0.98 Å
H ×1 at 0.5211 0.1854 0.1845; neighbours 1 O at 0.98 Å
H ×1 at 0.5664 0.0345 0.9662; neighbours 1 O at 0.97 Å
H ×1 at 0.0306 0.5445 0.4615; neighbours 1 O at 1.00 Å
H ×1 at 0.9239 0.4832 0.3371; neighbours 1 O at 0.96 Å
H ×1 at 0.3170 0.4716 0.2221; neighbours 1 O at 0.98 Å
H ×1 at 0.5813 0.5041 0.1440; neighbours 1 O at 0.96 Å
H ×1 at 0.8611 0.9730 0.7033; neighbours 1 O at 0.97 Å
H ×1 at 0.9765 0.9482 0.5229; neighbours 1 O at 0.97 Å
H ×1 at 0.6885 0.0198 0.2197; neighbours 1 O at 0.97 Å
H ×1 at 0.9607 0.6785 0.6688; neighbours 1 O at 0.98 Å
H ×1 at 0.5420 0.2996 0.8085; neighbours 1 O at 0.97 Å
H ×1 at 0.4748 0.4414 0.9178; neighbours 1 O at 0.97 Å
H ×1 at 0.1830 0.9655 0.2469; neighbours 1 O at 0.97 Å
N ×1 at 0.8326 0.7299 0.0228; neighbours 1 N at 1.13 Å
N ×1 at 0.4636 0.6626 0.4335; neighbours 1 N at 1.13 Å
N ×1 at 0.0203 0.1587 0.8960; neighbours 1 N at 1.12 Å
N ×1 at 0.3088 0.2407 0.5391; neighbours 1 N at 1.12 Å
N ×1 at 0.4943 0.7516 0.5139; neighbours 1 N at 1.13 Å, 1 O at 1.18 Å
N ×1 at 0.0292 0.7428 0.9852; neighbours 1 N at 1.13 Å, 1 O at 1.18 Å
N ×1 at 0.5055 0.2508 0.5013; neighbours 1 N at 1.12 Å, 1 O at 1.19 Å
N ×1 at 0.0193 0.2558 0.9777; neighbours 1 N at 1.12 Å, 1 O at 1.19 Å
O ×1 at 0.5303 0.8457 0.5959; neighbours 1 N at 1.18 Å
O ×1 at 0.2360 0.7550 0.9476; neighbours 1 N at 1.18 Å
O ×1 at 0.7148 0.2603 0.4602; neighbours 1 N at 1.19 Å
O ×1 at 0.0176 0.3564 0.0660; neighbours 1 N at 1.19 Å
O ×1 at 0.5664 0.0539 0.8481; neighbours 2 H at 0.96 Å
O ×1 at 0.0440 0.5558 0.3396; neighbours 2 H at 0.96–1.00 Å
O ×1 at 0.4640 0.4235 0.1543; neighbours 2 H at 0.96–0.98 Å
O ×1 at 0.9918 0.9099 0.6368; neighbours 2 H at 0.97 Å
O ×1 at 0.5427 0.0585 0.1859; neighbours 2 H at 0.97 Å
O ×1 at 0.9713 0.5530 0.6649; neighbours 2 H at 0.98 Å
O ×1 at 0.5313 0.4265 0.8022; neighbours 2 H at 0.97 Å
O ×1 at 0.0223 0.9303 0.2782; neighbours 2 H at 0.97 Å
Volume 90.4 Å³ per formula unit, formation energy −0.659 eV/atom

KAgO2
Space group Cmcm (No. 63), 16 atoms in the conventional cell
Cell: a = 4.084 Å, b = 12.122 Å, c = 5.874 Å
K ×4 at 0.0000 0.2099 0.7500; neighbours 6 O at 2.64–2.77 Å
Ag ×4 at 0.0000 0.4970 0.7500; neighbours 4 O at 1.99 Å
O ×8 at 0.0000 0.3890 0.0063; neighbours 2 Ag at 1.99 Å, 3 K at 2.64–2.77 Å
Volume 72.7 Å³ per formula unit, formation energy −0.733 eV/atom

Hf2Pd
Space group I4/mmm (No. 139), 6 atoms in the conventional cell
Cell: a = 3.259 Å, c = 10.769 Å
Hf ×4 at 0.5000 0.5000 0.1575; neighbours 5 Pd at 2.86–3.69 Å, 9 Hf at 3.05–3.39 Å
Pd ×2 at 0.0000 0.0000 0.0000; neighbours 10 Hf at 2.86–3.69 Å, 4 Pd at 3.26 Å
Volume 57.2 Å³ per formula unit, formation energy −0.538 eV/atom
Same arrangement of atoms: Ti2Rh, Ti2Pd

Cr3Si6N11
Space group Pc (No. 7), 40 atoms in the conventional cell
Cell: a = 4.765 Å, b = 9.192 Å, c = 9.945 Å, β = 91.84 °
Cr ×2 at 0.9773 0.5777 0.7533; neighbours 6 N at 2.03–2.28 Å
Cr ×2 at 0.8816 0.9391 0.2878; neighbours 5 N at 2.03–2.27 Å
Cr ×2 at 0.9712 0.3056 0.5469; neighbours 6 N at 2.04–2.60 Å
Si ×2 at 0.5164 0.0455 0.5657; neighbours 4 N at 1.71–1.78 Å
Si ×2 at 0.5502 0.4671 0.4394; neighbours 4 N at 1.70–1.73 Å
Si ×2 at 0.5397 0.3521 0.7038; neighbours 4 N at 1.69–1.73 Å
Si ×2 at 0.5206 0.1755 0.2871; neighbours 4 N at 1.73–1.77 Å
Si ×2 at 0.0459 0.1253 0.0979; neighbours 4 N at 1.69–1.76 Å
Si ×2 at 0.0604 0.3514 0.8799; neighbours 4 N at 1.64–1.79 Å
N ×2 at 0.6817 0.1916 0.6513; neighbours 2 Si at 1.71–1.76 Å, 2 Cr at 2.03–2.04 Å
N ×2 at 0.6999 0.3154 0.3682; neighbours 2 Si at 1.73 Å, 2 Cr at 2.03–2.17 Å
N ×2 at 0.7014 0.4720 0.5964; neighbours 2 Si at 1.70–1.73 Å, 2 Cr at 2.07–2.23 Å
N ×2 at 0.5816 0.0331 0.3984; neighbours 2 Si at 1.71–1.73 Å, 1 Cr at 2.03 Å
N ×2 at 0.1734 0.0511 0.6115; neighbours 2 Si at 1.71–1.74 Å, 2 Cr at 2.27–2.60 Å
N ×2 at 0.1909 0.4755 0.4349; neighbours 2 Si at 1.71–1.79 Å, 2 Cr at 2.10–2.20 Å
N ×2 at 0.1879 0.3693 0.7166; neighbours 2 Si at 1.69–1.76 Å, 2 Cr at 2.04–2.20 Å
N ×2 at 0.2030 0.2367 0.2197; neighbours 2 Si at 1.73 Å, 1 Cr at 2.05 Å
N ×2 at 0.7038 0.0947 0.1539; neighbours 3 Si at 1.76–1.78 Å, 1 Cr at 2.11 Å
N ×2 at 0.7129 0.4017 0.8491; neighbours 3 Si at 1.70–1.74 Å, 1 Cr at 2.28 Å
N ×2 at 0.0687 0.8158 0.4381; neighbours 2 Si at 1.64–1.69 Å, 1 Cr at 2.06 Å
Volume 217.7 Å³ per formula unit, formation energy −0.782 eV/atom

In3B
Space group Cm (No. 8), 8 atoms in the conventional cell
Cell: a = 10.753 Å, b = 4.113 Å, c = 3.977 Å, β = 103.61 °
In ×2 at 0.0886 0.5000 0.4299; neighbours 2 B at 2.29 Å, 7 In at 3.13–3.34 Å
In ×2 at 0.7907 0.5000 0.1633; neighbours 2 B at 2.30–2.36 Å, 7 In at 3.13–3.41 Å
In ×2 at 0.9472 0.0000 0.8091; neighbours 1 B at 2.76 Å, 8 In at 3.15–3.41 Å
B ×2 at 0.6738 0.5000 0.5977; neighbours 5 In at 2.29–2.76 Å
Volume 85.5 Å³ per formula unit, formation energy 0.479 eV/atom

K2CuYI6
Space group Fm-3m (No. 225), 40 atoms in the conventional cell
Cell: a = 11.609 Å
K ×8 at 0.7500 0.2500 0.2500; neighbours 12 I at 4.11 Å
Y ×4 at 0.0000 0.0000 0.5000; neighbours 6 I at 2.97 Å
Cu ×4 at 0.5000 0.5000 0.0000; neighbours 6 I at 2.83 Å
I ×24 at 0.2439 0.0000 0.0000; neighbours 1 Cu at 2.83 Å, 1 Y at 2.97 Å, 4 K at 4.11 Å
Volume 391.2 Å³ per formula unit, formation energy −1.298 eV/atom
Same arrangement of atoms: Ba2YSbO6, K2AgNdBr6, Na2LiTlF6, K2TlSbCl6

LiNdS2
Space group P4/mmm (No. 123), 4 atoms in the conventional cell
Cell: a = 3.999 Å, c = 5.413 Å
Li ×1 at 0.0000 0.0000 0.0000; neighbours 6 S at 2.71–2.83 Å
Nd ×1 at 0.5000 0.5000 0.5000; neighbours 6 S at 2.71–2.83 Å
S ×1 at 0.0000 0.0000 0.5000; neighbours 2 Li at 2.71 Å, 4 Nd at 2.83 Å
S ×1 at 0.5000 0.5000 0.0000; neighbours 2 Nd at 2.71 Å, 4 Li at 2.83 Å
Volume 86.6 Å³ per formula unit, formation energy −2.001 eV/atom
Same arrangement of atoms: MgCrS2, LiErSe2, AgErSe2, CdNiO2

Pb4Zr3TiO12
Space group C2 (No. 5), 40 atoms in the conventional cell
Cell: a = 9.971 Å, b = 5.842 Å, c = 9.982 Å, β = 108.71 °
Zr ×4 at 0.2506 0.1622 0.7493; neighbours 6 O at 1.99–2.26 Å
Zr ×2 at 0.0000 0.1562 0.0000; neighbours 6 O at 2.04–2.16 Å
Ti ×2 at 0.5000 0.1705 0.5000; neighbours 6 O at 1.84–2.15 Å
Pb ×4 at 0.1177 0.2128 0.3862; neighbours 8 O at 2.38–3.07 Å
Pb ×4 at 0.6295 0.2034 0.8668; neighbours 7 O at 2.40–2.97 Å
O ×4 at 0.3715 0.3713 0.3849; neighbours 1 Ti at 1.84 Å, 1 Zr at 2.26 Å, 3 Pb at 2.69–3.01 Å
O ×4 at 0.3509 0.8774 0.8796; neighbours 2 Zr at 2.04–2.15 Å, 2 Pb at 2.40–2.93 Å
O ×4 at 0.9048 0.1093 0.1546; neighbours 2 Zr at 2.07–2.09 Å, 2 Pb at 2.40–2.66 Å
O ×4 at 0.3890 0.1196 0.6327; neighbours 1 Ti at 2.00 Å, 1 Zr at 2.09 Å, 3 Pb at 2.38–3.07 Å
O ×4 at 0.6186 0.8817 0.6097; neighbours 1 Zr at 2.03 Å, 1 Ti at 2.15 Å, 2 Pb at 2.44–2.57 Å
O ×4 at 0.1380 0.8798 0.1027; neighbours 2 Zr at 1.99–2.16 Å, 3 Pb at 2.55–2.97 Å
Volume 275.3 Å³ per formula unit, formation energy −2.624 eV/atom

---

## Relaxed crystal structures (±0.05 eV per atom)

Nb2CrOs
Space group Pm (No. 6), 4 atoms in the conventional cell
Cell: a = 2.766 Å, b = 4.397 Å, c = 5.145 Å, β = 100.51 °
Nb ×1; neighbours 4 Cr at 2.64–3.13 Å, 4 Os at 2.64–3.20 Å, 6 Nb at 2.77–3.17 Å
Nb ×1; neighbours 4 Cr at 2.65–3.14 Å, 4 Os at 2.67–3.11 Å, 6 Nb at 2.77–3.17 Å
Cr ×1; neighbours 8 Nb at 2.64–3.14 Å, 4 Os at 2.73–3.13 Å, 2 Cr at 2.77 Å
Os ×1; neighbours 8 Nb at 2.64–3.20 Å, 4 Cr at 2.73–3.13 Å, 2 Os at 2.77 Å
Volume 61.5 Å³ per formula unit, formation energy -0.17 eV per formula unit

Mg2LuMo3S8
Space group R-3m (No. 166), 42 atoms in the conventional cell
Cell: a = 7.412 Å, c = 18.234 Å
Lu ×3; neighbours 6 S at 2.63 Å
Mg ×6; neighbours 4 S at 2.41–2.46 Å
Mo ×9; neighbours 6 S at 2.50–2.53 Å
S ×6; neighbours 1 Mg at 2.46 Å, 3 Mo at 2.53 Å
S ×18; neighbours 1 Mg at 2.41 Å, 2 Mo at 2.50 Å, 1 Lu at 2.63 Å
Volume 289.2 Å³ per formula unit, formation energy -15.59 eV per formula unit
Same arrangement of atoms: Mg2NiV3S8, Mg2MnTi3S8, Mg2Co3MnS8, Mg2Sc3TiS8

Na5Al3F14
Space group P4/mnc (No. 128), 44 atoms in the conventional cell
Cell: a = 6.935 Å, c = 10.358 Å
Na ×2; neighbours 8 F at 2.56 Å
Na ×8; neighbours 8 F at 2.24–2.80 Å
Al ×2; neighbours 6 F at 1.78 Å
Al ×4; neighbours 6 F at 1.79–1.81 Å
F ×16; neighbours 1 Al at 1.79 Å, 3 Na at 2.24–2.56 Å
F ×4; neighbours 1 Al at 1.78 Å, 4 Na at 2.60 Å
F ×8; neighbours 2 Al at 1.79–1.81 Å, 2 Na at 2.80 Å
Volume 249.1 Å³ per formula unit, formation energy -78.48 eV per formula unit
Same arrangement of atoms: K5In3F14

LiMg6BO7
Space group Cm (No. 8), 30 atoms in the conventional cell
Cell: a = 6.062 Å, b = 6.009 Å, c = 7.935 Å, β = 90.10 °
Li ×2; neighbours 4 O at 2.12–2.15 Å
Mg ×2; neighbours 5 O at 2.02–2.14 Å
Mg ×2; neighbours 5 O at 1.98–2.18 Å
Mg ×4; neighbours 4 O at 2.00–2.34 Å
Mg ×4; neighbours 6 O at 2.00–2.32 Å
B ×2; neighbours 4 O at 1.47–1.55 Å
O ×2; neighbours 1 B at 1.55 Å, 4 Mg at 2.08–2.34 Å
O ×2; neighbours 1 B at 1.55 Å, 4 Mg at 2.08–2.32 Å
O ×2; neighbours 6 Mg at 1.98–2.14 Å
O ×4; neighbours 4 Mg at 2.00–2.14 Å, 2 Li at 2.12–2.15 Å
O ×4; neighbours 1 B at 1.47 Å, 4 Mg at 2.00–2.18 Å
Volume 144.5 Å³ per formula unit, formation energy -38.75 eV per formula unit

Cs6Ho21S34Cl
Space group C2/m (No. 12), 124 atoms in the conventional cell
Cell: a = 17.077 Å, b = 19.424 Å, c = 12.940 Å, β = 128.71 °
Cs ×8; neighbours 1 Cl at 3.39 Å, 8 S at 3.57–4.12 Å
Cs ×4; neighbours 1 Cl at 3.38 Å, 8 S at 3.56–4.11 Å
Ho ×4; neighbours 6 S at 2.70 Å
Ho ×8; neighbours 6 S at 2.61–2.82 Å
Ho ×8; neighbours 6 S at 2.67–2.78 Å
Ho ×4; neighbours 6 S at 2.69–2.76 Å
Ho ×8; neighbours 6 S at 2.60–2.89 Å
Ho ×4; neighbours 6 S at 2.68–2.76 Å
Ho ×2; neighbours 6 S at 2.72–2.74 Å
Ho ×4; neighbours 6 S at 2.64–2.77 Å
S ×4; neighbours 3 Ho at 2.66–2.72 Å, 3 Cs at 3.84–4.05 Å
S ×4; neighbours 3 Ho at 2.64–2.69 Å, 3 Cs at 3.89–4.11 Å
S ×8; neighbours 4 Ho at 2.73–2.75 Å, 1 Cs at 3.63 Å
S ×8; neighbours 3 Ho at 2.60–2.70 Å, 1 Cs at 3.58 Å
S ×8; neighbours 4 Ho at 2.70–2.76 Å, 1 Cs at 3.57 Å
S ×8; neighbours 4 Ho at 2.68–2.77 Å, 1 Cs at 3.60 Å
S ×8; neighbours 3 Ho at 2.67 Å, 3 Cs at 3.90–4.12 Å
S ×8; neighbours 4 Ho at 2.69–2.82 Å, 1 Cs at 3.67 Å
S ×8; neighbours 4 Ho at 2.71–2.78 Å, 1 Cs at 3.56 Å
S ×4; neighbours 5 Ho at 2.76–2.89 Å
Cl ×2; neighbours 6 Cs at 3.38 Å
Volume 1674.7 Å³ per formula unit, formation energy -144.59 eV per formula unit

Ba2Mn2As2O
Space group C2/m (No. 12), 14 atoms in the conventional cell
Cell: a = 12.108 Å, b = 4.193 Å, c = 7.484 Å, β = 121.88 °
Ba ×4; neighbours 2 O at 2.88 Å, 5 As at 3.27–3.49 Å
Mn ×4; neighbours 1 O at 2.04 Å, 3 As at 2.57–2.60 Å
As ×4; neighbours 3 Mn at 2.57–2.60 Å, 5 Ba at 3.27–3.49 Å
O ×2; neighbours 2 Mn at 2.04 Å, 4 Ba at 2.88 Å
Volume 161.3 Å³ per formula unit, formation energy -10.44 eV per formula unit